## Crystal structures (computed, machine-learned potential, ±0.03 eV/atom)

### CsCoCl3
Space group P6_3/mmc (No. 194), 10 atoms in the conventional cell
Cell: a = 7.123 Å, c = 5.966 Å
Cs ×2 at 0.6667 0.3333 0.2500; neighbours 12 Cl at 3.56–3.69 Å
Co ×2 at 0.0000 0.0000 0.0000; neighbours 6 Cl at 2.44 Å
Cl ×6 at 0.8431 0.6863 0.7500; neighbours 2 Co at 2.44 Å, 4 Cs at 3.56–3.69 Å
Volume 131.1 Å³ per formula unit, formation energy -1.659 eV/atom

---

### Ba3Ge9O22
Space group P2/c (No. 13), 68 atoms in the conventional cell
Cell: a = 14.875 Å, b = 4.705 Å, c = 13.333 Å, β = 106.31 °
Ba ×4 at 0.1097 0.4501 0.6213; neighbours 11 O at 2.58–3.58 Å
Ba ×2 at 0.5000 0.5000 0.5000; neighbours 10 O at 2.78–3.46 Å
Ge ×4 at 0.0791 0.9843 0.3640; neighbours 4 O at 1.74–1.80 Å
Ge ×4 at 0.3066 0.9853 0.5683; neighbours 4 O at 1.73–1.78 Å
Ge ×4 at 0.3054 0.9826 0.2979; neighbours 4 O at 1.73–1.77 Å
Ge ×4 at 0.2274 0.4794 0.4081; neighbours 6 O at 1.86–1.89 Å
Ge ×2 at 0.5000 0.0842 0.7500; neighbours 5 O at 1.80–1.85 Å
O ×4 at 0.5885 0.1936 0.6896; neighbours 2 Ge at 1.75–1.80 Å, 1 Ba at 2.89 Å
O ×4 at 0.7335 0.1447 0.3269; neighbours 2 Ge at 1.77 Å, 2 Ba at 2.94–3.58 Å
O ×2 at 0.0000 0.1741 0.7500; neighbours 2 Ge at 1.80 Å, 2 Ba at 2.98 Å
O ×4 at 0.0049 0.1291 0.4350; neighbours 1 Ge at 1.78 Å, 3 Ba at 2.58–3.19 Å
O ×4 at 0.2226 0.7192 0.2956; neighbours 2 Ge at 1.74–1.86 Å, 1 Ba at 2.58 Å
O ×4 at 0.1331 0.6986 0.4407; neighbours 2 Ge at 1.74–1.89 Å, 2 Ba at 2.78–3.54 Å
O ×4 at 0.3225 0.7023 0.4923; neighbours 2 Ge at 1.73–1.86 Å, 1 Ba at 2.78 Å
O ×4 at 0.2217 0.2429 0.5184; neighbours 2 Ge at 1.74–1.86 Å, 1 Ba at 2.63 Å
O ×4 at 0.1362 0.2515 0.3150; neighbours 2 Ge at 1.74–1.89 Å, 1 Ba at 2.87 Å
O ×4 at 0.3255 0.2511 0.3902; neighbours 2 Ge at 1.73–1.88 Å, 1 Ba at 2.85 Å
O ×4 at 0.4203 0.1174 0.6164; neighbours 2 Ge at 1.75–1.85 Å, 1 Ba at 2.84 Å
O ×2 at 0.5000 0.3060 0.2500; neighbours 1 Ge at 1.84 Å, 2 Ba at 3.46 Å
Volume 447.8 Å³ per formula unit, formation energy -2.180 eV/atom

ZnMnNb2O8
Space group C2 (No. 5), 48 atoms in the conventional cell
Cell: a = 19.382 Å, b = 5.589 Å, c = 4.920 Å, β = 103.17 °
Mn ×2; neighbours 6 O at 1.83–1.96 Å
Mn ×2; neighbours 6 O at 1.85–1.95 Å
Nb ×4; neighbours 6 O at 1.77–2.31 Å
Nb ×4; neighbours 6 O at 1.79–2.33 Å
Zn ×4; neighbours 4 O at 1.96–2.08 Å
O ×4; neighbours 1 Mn at 1.85 Å, 2 Nb at 1.98–2.33 Å
O ×4; neighbours 1 Mn at 1.83 Å, 2 Nb at 2.01–2.31 Å
O ×4; neighbours 2 Mn at 1.90–1.96 Å, 1 Nb at 2.00 Å
O ×4; neighbours 2 Mn at 1.92–1.95 Å, 1 Nb at 2.02 Å
O ×4; neighbours 2 Nb at 1.96–2.03 Å, 1 Zn at 1.96 Å
O ×4; neighbours 1 Nb at 1.79 Å, 1 Zn at 2.06 Å
O ×4; neighbours 1 Nb at 1.77 Å, 1 Zn at 2.08 Å
O ×4; neighbours 2 Nb at 1.92–2.07 Å, 1 Zn at 1.96 Å
Volume 129.7 Å³ per formula unit, formation energy -2.386 eV/atom

CaSnS3
Space group Amm2 (No. 38), 10 atoms in the conventional cell
Cell: a = 3.993 Å, b = 7.187 Å, c = 8.706 Å
Ca ×2; neighbours 6 S at 2.76–2.80 Å
Sn ×2; neighbours 4 S at 2.49–3.16 Å
S ×2; neighbours 2 Ca at 2.76 Å
S ×4; neighbours 2 Sn at 2.49–3.16 Å, 2 Ca at 2.80 Å
Volume 124.9 Å³ per formula unit, formation energy -0.644 eV/atom